Relaxed crystal structures (calculated, from a machine-learned potential, ±5 kJ/mol per atom)

### Gd2IrNi
Space group Fm-3m (No. 225), 16 atoms in the conventional cell
Cell: a = 6.835 Å
Gd ×8 at 0.2500 0.2500 0.2500; neighbours 4 Ir at 2.96 Å, 4 Ni at 2.96 Å, 18 Gd at 3.42–4.83 Å
Ni ×4 at 0.5000 0.5000 0.0000; neighbours 8 Gd at 2.96 Å
Ir ×4 at 0.0000 0.0000 0.5000; neighbours 8 Gd at 2.96 Å
Volume 79.8 Å³ per formula unit, formation energy -209 kJ/mol

### Gd2IrPd
Space group Fm-3m (No. 225), 16 atoms in the conventional cell
Cell: a = 6.922 Å
Gd ×8 at 0.2500 0.2500 0.7500; neighbours 4 Pd at 3.00 Å, 4 Ir at 3.00 Å, 18 Gd at 3.46–4.89 Å
Ir ×4 at 0.0000 0.0000 0.0000; neighbours 8 Gd at 3.00 Å, 6 Pd at 3.46 Å
Pd ×4 at 0.0000 0.5000 0.0000; neighbours 8 Gd at 3.00 Å, 6 Ir at 3.46 Å
Volume 82.9 Å³ per formula unit, formation energy -313 kJ/mol

### Gd2RuIr
Space group Fm-3m (No. 225), 16 atoms in the conventional cell
Cell: a = 6.831 Å
Gd ×8 at 0.7500 0.7500 0.7500; neighbours 4 Ir at 2.96 Å, 4 Ru at 2.96 Å, 18 Gd at 3.42–4.83 Å
Ir ×4 at 0.5000 0.5000 0.0000; neighbours 8 Gd at 2.96 Å, 6 Ru at 3.42 Å
Ru ×4 at 0.0000 0.0000 0.5000; neighbours 8 Gd at 2.96 Å, 6 Ir at 3.42 Å
Volume 79.7 Å³ per formula unit, formation energy -178 kJ/mol

### GdIrSi3
Space group I4mm (No. 107), 10 atoms in the conventional cell
Cell: a = 4.172 Å, c = 9.750 Å
Gd ×2 at 0.5000 0.5000 0.4998; neighbours 12 Si at 3.06–3.32 Å, 5 Ir at 3.31–3.38 Å, 4 Gd at 4.17 Å
Si ×2 at 0.0000 0.0000 0.4155; neighbours 1 Ir at 2.32 Å, 4 Si at 2.55 Å, 4 Gd at 3.06 Å
Si ×4 at 0.5000 0.0000 0.2648; neighbours 2 Ir at 2.35 Å, 2 Si at 2.55 Å, 4 Gd at 3.10–3.32 Å
Ir ×2 at 0.5000 0.5000 0.1535; neighbours 5 Si at 2.32–2.35 Å, 5 Gd at 3.31–3.38 Å
Volume 84.8 Å³ per formula unit, formation energy -384 kJ/mol
Same arrangement of atoms: CaIrSi3, EuPtGe3, LaAuAl3, LaRhGe3

### GdIr2Si2
Space group I4/mmm (No. 139), 10 atoms in the conventional cell
Cell: a = 4.055 Å, c = 9.933 Å
Gd ×2 at 0.0000 0.0000 0.0000; neighbours 10 Si at 3.11–3.75 Å, 8 Ir at 3.21 Å, 4 Gd at 4.05 Å
Si ×4 at 0.5000 0.5000 0.1224; neighbours 4 Ir at 2.39 Å, 1 Si at 2.43 Å, 5 Gd at 3.11–3.75 Å
Ir ×4 at 0.5000 0.0000 0.2500; neighbours 4 Si at 2.39 Å, 4 Ir at 2.87 Å, 4 Gd at 3.21 Å
Volume 81.7 Å³ per formula unit, formation energy -517 kJ/mol
Same arrangement of atoms: YRu2P2, EuPd2As2, TbCu2Ge2, YbRu2P2

### GdTmIr2
Space group Fm-3m (No. 225), 16 atoms in the conventional cell
Cell: a = 6.784 Å
Gd ×4 at 0.0000 0.5000 0.0000; neighbours 8 Ir at 2.94 Å, 6 Tm at 3.39 Å, 12 Gd at 4.80 Å
Tm ×4 at 0.5000 0.5000 0.0000; neighbours 8 Ir at 2.94 Å, 6 Gd at 3.39 Å
Ir ×8 at 0.2500 0.7500 0.7500; neighbours 4 Tm at 2.94 Å, 4 Gd at 2.94 Å, 6 Ir at 3.39 Å
Volume 78.1 Å³ per formula unit, formation energy -291 kJ/mol
Same arrangement of atoms: TmHfRu2, DyPd2Sn, PaTc2Sn, PmRh2Bi

### GdYIr2
Space group Fm-3m (No. 225), 16 atoms in the conventional cell
Cell: a = 6.832 Å
Gd ×4 at 0.0000 0.0000 0.0000; neighbours 8 Ir at 2.96 Å, 6 Y at 3.42 Å, 12 Gd at 4.83 Å
Y ×4 at 0.5000 0.0000 0.0000; neighbours 8 Ir at 2.96 Å, 6 Gd at 3.42 Å
Ir ×8 at 0.7500 0.2500 0.2500; neighbours 4 Gd at 2.96 Å, 4 Y at 2.96 Å, 6 Ir at 3.42 Å
Volume 79.7 Å³ per formula unit, formation energy -272 kJ/mol
Same arrangement of atoms: YbPmRh2, LiLuPt2, PmAg2Ga

### KLaGdSbO6
Space group F-43m (No. 216), 40 atoms in the conventional cell
Cell: a = 8.309 Å
K ×4 at 0.5000 0.0000 0.5000; neighbours 12 O at 2.94 Å
La ×4 at 0.5000 0.5000 0.5000; neighbours 12 O at 2.94 Å
Gd ×4 at 0.2500 0.7500 0.7500; neighbours 6 O at 2.20 Å
Sb ×4 at 0.7500 0.7500 0.7500; neighbours 6 O at 1.95 Å
O ×24 at 0.5149 0.7500 0.7500; neighbours 1 Sb at 1.95 Å, 1 Gd at 2.20 Å, 2 La at 2.94 Å, 2 K at 2.94 Å
Volume 143.4 Å³ per formula unit, formation energy -2643 kJ/mol
Same arrangement of atoms: SrNdTiNbO6, CaPrCrZrO6, SrEuFeWO6, PrEuFeNbO6